Crystal structures of Na2Al2Si3O12 (calculated, machine-learned potential, ±3 kcal/mol)

a) Fdd2, 266.3 Å³ per formula unit, energy above the lowest 0.0 kcal/mol; a = 17.856 Å, b = 18.051 Å, c = 6.610 Å
   Na: 5 O at 2.29–2.56 Å
   Al: 4 O at 1.72–1.76 Å
   Si: 4 O at 1.60–1.63 Å
   O: 0 to 2 Na at 2.29–2.56 Å, 0 to 2 Si at 1.60–1.63 Å, 0 to 1 Al at 1.72–1.76 Å

b) Fdd2, 269.6 Å³ per formula unit, energy above the lowest 1.9 kcal/mol; a = 17.770 Å, b = 18.154 Å, c = 6.686 Å
   Na: 6 O at 2.28–2.49 Å
   Al: 4 O at 1.74–1.76 Å
   Si: 4 O at 1.61–1.63 Å
   O: 0 to 2 Si at 1.61–1.63 Å, 0 to 1 Al at 1.74–1.76 Å, 0 to 2 Na at 2.28–2.49 Å


Crystal structures of Na2Al2Si3O14

a) Fdd2, 280.4 Å³ per formula unit, energy above the lowest 7.9 kcal/mol
   Na: 7 O at 2.36–2.81 Å
   Al: 4 O at 1.74 Å
   Si: 4 O at 1.60–1.65 Å
   O: 0 to 2 Si at 1.60–1.65 Å, 0 to 1 Al at 1.74 Å, 1 Na at 2.36–2.81 Å, 0 to 1 O at 1.20 Å

b) Fdd2, 276.6 Å³ per formula unit, energy above the lowest 0.0 kcal/mol
   Na: 6 O at 2.28–2.58 Å
   Al: 4 O at 1.72–1.77 Å
   Si: 4 O at 1.60–1.63 Å
   O: 0 to 2 Si at 1.60–1.63 Å, 0 to 1 Al at 1.72–1.77 Å, 0 to 2 Na at 2.28–2.58 Å, 0 to 1 O at 1.20 Å


Crystal structures of Na2B4O11 (±11 kJ/mol)

1) P2_1/c, 205.1 Å³ per formula unit, relative energy 133.4 kJ/mol; a = 7.230 Å, b = 9.167 Å, c = 13.262 Å, β = 111.0 °
   Na: 7 O at 2.29–3.00 Å
   B: 3 to 4 O at 1.33–1.51 Å
   O: 0 to 2 B at 1.33–1.51 Å, 0 to 2 Na at 2.29–3.00 Å, 0 to 1 O at 1.20 Å
2) P2_1/c, 213.3 Å³ per formula unit, relative energy 138.3 kJ/mol; a = 7.272 Å, b = 9.058 Å, c = 13.243 Å, β = 102.0 °
   Na: 6 O at 2.27–2.83 Å
   B: 3 to 4 O at 1.33–1.51 Å
   O: 0 to 2 B at 1.33–1.51 Å, 0 to 2 Na at 2.27–2.83 Å, 0 to 1 O at 1.20 Å
3) P1, 224.9 Å³ per formula unit, relative energy 0.0 kJ/mol; a = 5.718 Å, b = 11.470 Å, c = 13.963 Å, α = 89.9 °, β = 79.4 °, γ = 88.0 °
   Na: 6 to 8 O at 2.16–2.89 Å
   B: 3 to 4 O at 1.32–1.57 Å
   O: 0 to 2 B at 1.32–1.57 Å, 0 to 3 Na at 2.16–2.89 Å, 0 to 1 O at 1.20–1.47 Å